# Relaxed crystal structures (calculated, ±0.05 eV per atom)

### AgAlS2
Space group I-42d (No. 122), 16 atoms in the conventional cell
Cell: a = 5.702 Å, c = 10.280 Å
Al ×4; neighbours 4 S at 2.25 Å
Ag ×4; neighbours 4 S at 2.55 Å
S ×8; neighbours 2 Al at 2.25 Å, 2 Ag at 2.55 Å
Volume 83.5 Å³ per formula unit, formation energy -3.81 eV per formula unit
Same arrangement of atoms: ZnSiP2, MgGeP2, CuBSe2, LiGaTe2

---

### AgAlS2
Space group R3m (No. 160), 12 atoms in the conventional cell
Cell: a = 3.497 Å, c = 20.522 Å
Al ×3; neighbours 6 S at 2.37–2.45 Å
Ag ×3; neighbours 4 S at 2.40–2.72 Å
S ×3; neighbours 3 Al at 2.37 Å, 1 Ag at 2.40 Å
S ×3; neighbours 3 Al at 2.45 Å, 3 Ag at 2.72 Å
Volume 72.4 Å³ per formula unit, formation energy -3.50 eV per formula unit
Same arrangement of atoms: AgAlO2, AgNiSe2

---

### Sc2AgAl
Space group Fm-3m (No. 225), 16 atoms in the conventional cell
Cell: a = 6.809 Å
Sc ×8; neighbours 4 Ag at 2.95 Å, 4 Al at 2.95 Å, 6 Sc at 3.40 Å
Al ×4; neighbours 8 Sc at 2.95 Å
Ag ×4; neighbours 8 Sc at 2.95 Å
Volume 78.9 Å³ per formula unit, formation energy -1.43 eV per formula unit
Same arrangement of atoms: MgY2Ga, LiAc2Tl, Ba2CdTl, BeTi2Tc

---

### AgAlSe2
Space group I-42d (No. 122), 16 atoms in the conventional cell
Cell: a = 5.948 Å, c = 10.853 Å
Al ×4; neighbours 4 Se at 2.38 Å
Ag ×4; neighbours 4 Se at 2.64 Å
Se ×8; neighbours 2 Al at 2.38 Å, 2 Ag at 2.64 Å
Volume 96.0 Å³ per formula unit, formation energy -3.12 eV per formula unit
Same arrangement of atoms: CdGeAs2, AlInN2, AgAlS2, MgSnAs2

---

### Ag9AlSe6
Space group P2_13 (No. 198), 64 atoms in the conventional cell
Cell: a = 11.060 Å
Al ×4; neighbours 4 Se at 2.34–2.37 Å
Ag ×12; neighbours 4 Se at 2.66–3.23 Å
Ag ×12; neighbours 4 Se at 2.56–3.33 Å
Ag ×12; neighbours 4 Se at 2.64–3.22 Å
Se ×4; neighbours 1 Al at 2.34 Å, 6 Ag at 2.64–3.33 Å
Se ×4; neighbours 6 Ag at 2.64–2.70 Å
Se ×4; neighbours 9 Ag at 2.58–3.22 Å
Se ×12; neighbours 1 Al at 2.37 Å, 5 Ag at 2.56–3.23 Å
Volume 338.2 Å³ per formula unit, formation energy -4.77 eV per formula unit
Same arrangement of atoms: Ag9GaSe6

---

### Ag7AlSe5
Space group P1 (No. 1), 13 atoms in the conventional cell
Cell: a = 6.701 Å, b = 6.782 Å, c = 7.649 Å, α = 67.35 °, β = 70.19 °, γ = 63.23 °
Al ×1; neighbours 4 Se at 2.36–2.45 Å
Ag ×1; neighbours 5 Se at 2.57–3.19 Å
Ag ×1; neighbours 4 Se at 2.63–2.95 Å
Ag ×1; neighbours 3 Se at 2.52–3.36 Å
Ag ×1; neighbours 4 Se at 2.54–3.34 Å
Ag ×1; neighbours 3 Se at 2.55–3.14 Å
Ag ×1; neighbours 4 Se at 2.67–2.85 Å
Ag ×1; neighbours 4 Se at 2.59–3.24 Å
Se ×1; neighbours 1 Al at 2.36 Å, 3 Ag at 2.57–2.63 Å
Se ×1; neighbours 1 Al at 2.41 Å, 5 Ag at 2.57–3.14 Å
Se ×1; neighbours 1 Al at 2.45 Å, 7 Ag at 2.53–3.34 Å
Se ×1; neighbours 1 Al at 2.38 Å, 5 Ag at 2.54–3.36 Å
Se ×1; neighbours 7 Ag at 2.52–3.33 Å
Volume 280.6 Å³ per formula unit, formation energy -3.79 eV per formula unit

* * *

### Ag7Al2Si
Space group P2_1 (No. 4), 20 atoms in the conventional cell
Cell: a = 6.869 Å, b = 6.884 Å, c = 6.911 Å, β = 90.40 °
Al ×2 at 0.3098 0.1900 0.9391; neighbours 10 Ag at 2.57–2.97 Å, 2 Si at 2.57 Å
Al ×2 at 0.1919 0.8141 0.4338; neighbours 11 Ag at 2.59–3.00 Å, 1 Si at 2.59 Å
Si ×2 at 0.5584 0.4395 0.8169; neighbours 3 Al at 2.57–2.59 Å, 9 Ag at 2.76–2.99 Å
Ag ×2 at 0.7969 0.9579 0.3770; neighbours 1 Si at 2.78 Å, 3 Al at 2.78–2.95 Å, 10 Ag at 2.83–3.58 Å
Ag ×2 at 0.8729 0.7033 0.7074; neighbours 3 Al at 2.76–3.00 Å, 10 Ag at 2.84–3.55 Å, 1 Si at 2.93 Å
Ag ×2 at 0.5433 0.6171 0.4562; neighbours 3 Al at 2.77–2.96 Å, 2 Si at 2.78–2.99 Å, 9 Ag at 2.83–3.55 Å
Ag ×2 at 0.7029 0.0463 0.8747; neighbours 3 Al at 2.77–2.91 Å, 9 Ag at 2.85–3.58 Å, 2 Si at 2.89–2.91 Å
Ag ×2 at 0.6251 0.2958 0.2059; neighbours 2 Si at 2.76–2.90 Å, 3 Al at 2.78–2.93 Å, 9 Ag at 2.86–3.55 Å
Ag ×2 at 0.9570 0.3699 0.9522; neighbours 3 Al at 2.72–2.97 Å, 10 Ag at 2.86–3.55 Å, 1 Si at 2.93 Å
Ag ×2 at 0.9323 0.5661 0.3171; neighbours 3 Al at 2.57–2.59 Å, 9 Ag at 2.84–2.91 Å
Volume 163.4 Å³ per formula unit, formation energy 0.30 eV per formula unit

### Sm2Ag3Al
Space group Cm (No. 8), 12 atoms in the conventional cell
Cell: a = 10.586 Å, b = 4.650 Å, c = 7.184 Å, β = 131.32 °
Sm ×2 at 0.5431 0.0000 0.2981; neighbours 9 Ag at 3.08–3.39 Å, 3 Al at 3.23–3.36 Å, 6 Sm at 3.60–4.65 Å
Sm ×2 at 0.4546 0.0000 0.7037; neighbours 9 Ag at 3.14–3.43 Å, 3 Al at 3.19–3.22 Å, 6 Sm at 3.60–4.65 Å
Al ×2 at 0.1696 0.0000 0.1129; neighbours 4 Ag at 2.63–2.77 Å, 6 Sm at 3.19–3.36 Å
Ag ×2 at 0.8481 0.0000 0.8908; neighbours 1 Al at 2.64 Å, 3 Ag at 2.77–2.94 Å, 6 Sm at 3.20–3.43 Å
Ag ×2 at 0.3242 0.5000 0.2762; neighbours 2 Al at 2.63 Å, 2 Ag at 2.80–2.94 Å, 6 Sm at 3.08–3.34 Å
Ag ×2 at 0.6600 0.5000 0.7183; neighbours 3 Ag at 2.77–2.80 Å, 1 Al at 2.77 Å, 6 Sm at 3.14–3.39 Å
Volume 132.8 Å³ per formula unit, formation energy -1.92 eV per formula unit

### Sr2Ag5Al5
Space group Pmmm (No. 47), 12 atoms in the conventional cell
Cell: a = 4.443 Å, b = 5.524 Å, c = 9.833 Å
Sr ×1 at 0.0000 0.5000 0.5000; neighbours 6 Ag at 3.15–3.22 Å, 12 Al at 3.54–3.61 Å, 2 Sr at 4.44 Å
Sr ×1 at 0.0000 0.0000 0.0000; neighbours 10 Ag at 3.27–3.54 Å, 8 Al at 3.57 Å, 2 Sr at 4.44 Å
Al ×1 at 0.5000 0.0000 0.5000; neighbours 4 Ag at 2.77 Å, 4 Al at 2.83 Å, 4 Sr at 3.54 Å
Al ×4 at 0.5000 0.7518 0.7521; neighbours 5 Ag at 2.71–2.81 Å, 3 Al at 2.74–2.83 Å, 4 Sr at 3.57–3.61 Å
Ag ×2 at 0.0000 0.5000 0.8206; neighbours 4 Al at 2.71 Å, 5 Ag at 2.84–3.53 Å, 3 Sr at 3.15–3.28 Å
Ag ×2 at 0.0000 0.0000 0.3322; neighbours 6 Al at 2.74–2.77 Å, 3 Ag at 3.14–3.30 Å, 3 Sr at 3.22–3.27 Å
Ag ×1 at 0.5000 0.5000 0.0000; neighbours 4 Al at 2.81 Å, 4 Ag at 2.84 Å, 4 Sr at 3.54 Å
Volume 241.3 Å³ per formula unit, formation energy -3.04 eV per formula unit

### AgAlTe2
Space group I-42d (No. 122), 16 atoms in the conventional cell
Cell: a = 6.294 Å, c = 12.006 Å
Al ×4 at 0.0000 0.5000 0.7500; neighbours 4 Te at 2.61 Å
Ag ×4 at 0.5000 0.0000 0.7500; neighbours 4 Te at 2.77 Å
Te ×8 at 0.7716 0.7500 0.6250; neighbours 2 Al at 2.61 Å, 2 Ag at 2.77 Å
Volume 118.9 Å³ per formula unit, formation energy -1.81 eV per formula unit
Same arrangement of atoms: LiMnN2, GaFeN2, MnSiP2, HgSiP2

### YAgAl3
Space group I-4m2 (No. 119), 10 atoms in the conventional cell
Cell: a = 4.153 Å, c = 11.227 Å
Y ×2 at 0.0000 0.0000 0.0000; neighbours 12 Al at 3.19–3.49 Å, 4 Ag at 3.49 Å, 4 Y at 4.15 Å
Al ×2 at 0.0000 0.5000 0.2500; neighbours 4 Al at 2.60 Å, 4 Ag at 2.94 Å, 4 Y at 3.49 Å
Al ×4 at 0.5000 0.5000 0.1100; neighbours 3 Al at 2.47–2.60 Å, 2 Ag at 2.60 Å, 4 Y at 3.19 Å
Ag ×2 at 0.5000 0.0000 0.2500; neighbours 8 Al at 2.60–2.94 Å, 4 Y at 3.49 Å
Volume 96.8 Å³ per formula unit, formation energy -1.83 eV per formula unit
Same arrangement of atoms: YCuGa3, TbAgAl3, CeAgGa3, DyCuGa3

### Y2AgAl
Space group P4/mmm (No. 123), 4 atoms in the conventional cell
Cell: a = 5.141 Å, c = 3.568 Å
Y ×2 at 0.5000 0.0000 0.0000; neighbours 4 Al at 3.13 Å, 4 Ag at 3.13 Å, 6 Y at 3.57–3.64 Å
Al ×1 at 0.5000 0.5000 0.5000; neighbours 8 Y at 3.13 Å
Ag ×1 at 0.0000 0.0000 0.5000; neighbours 8 Y at 3.13 Å, 2 Ag at 3.57 Å
Volume 94.3 Å³ per formula unit, formation energy -1.52 eV per formula unit